## Relaxed crystal structures (computed, machine-learned potential, ±0.05 eV per atom)

### ZrRu2
Space group P6_3/mmc (No. 194), 12 atoms in the conventional cell
Cell: a = 5.136 Å, c = 8.519 Å
Zr ×4 at 0.6667 0.3333 0.9337
Ru ×6 at 0.1712 0.3424 0.7500
Ru ×2 at 0.0000 0.0000 0.0000
Volume 48.6 Å³ per formula unit, formation energy -1.10 eV per formula unit
Same arrangement of atoms: TbFe2, PrRe2, DyMn2, HoRu2

### ZrRu
Space group Pm-3m (No. 221), 2 atoms in the conventional cell
Cell: a = 3.244 Å
Zr ×1 at 0.0000 0.0000 0.0000
Ru ×1 at 0.5000 0.5000 0.5000
Volume 34.1 Å³ per formula unit, formation energy -1.40 eV per formula unit
Same arrangement of atoms: YTi, MnIr, MnCo, DyTh

### ZrRu3
Space group P6_3/mmc (No. 194), 8 atoms in the conventional cell
Cell: a = 5.623 Å, c = 4.440 Å
Zr ×2 at 0.6667 0.3333 0.2500
Ru ×6 at 0.3262 0.1631 0.7500
Volume 60.8 Å³ per formula unit, formation energy -0.48 eV per formula unit
Same arrangement of atoms: AcSc3, Mg3Lu, Lu3U, Mg3Pa

### S
Space group Cmcm (No. 63), 8 atoms in the conventional cell
Cell: a = 9.476 Å, b = 5.162 Å, c = 3.818 Å
S ×8 at 0.9009 0.6872 0.2500
Volume 23.3 Å³ per formula unit, formation energy 0.10 eV per formula unit

### S
Space group P4_2/mnm (No. 136), 4 atoms in the conventional cell
Cell: a = 5.505 Å, c = 2.951 Å
S ×4 at 0.8786 0.8786 0.5000
Volume 22.4 Å³ per formula unit, formation energy 0.37 eV per formula unit

### S
Space group P-1 (No. 2), 28 atoms in the conventional cell
Cell: a = 5.375 Å, b = 9.617 Å, c = 14.313 Å, α = 95.78 °, β = 99.55 °, γ = 100.37 °
S ×2 at 0.0639 0.4293 0.7207
S ×2 at 0.6202 0.0553 0.6718
S ×2 at 0.3313 0.6312 0.9279
S ×2 at 0.7223 0.3275 0.4808
S ×2 at 0.9888 0.6965 0.9365
S ×2 at 0.2157 0.4232 0.8619
S ×2 at 0.0953 0.8056 0.5941
S ×2 at 0.9072 0.9781 0.1145
S ×2 at 0.4358 0.8186 0.2113
S ×2 at 0.9403 0.8145 0.8247
S ×2 at 0.6561 0.5929 0.3591
S ×2 at 0.5134 0.9439 0.1070
S ×2 at 0.5268 0.6085 0.6247
S ×2 at 0.7293 0.9919 0.4217
Volume 25.4 Å³ per formula unit, formation energy 0.02 eV per formula unit

### S
Space group P2_1/c (No. 14), 36 atoms in the conventional cell
Cell: a = 10.436 Å, b = 7.191 Å, c = 15.228 Å, β = 129.39 °
S ×4 at 0.6381 0.4791 0.9305
S ×4 at 0.2155 0.4185 0.9057
S ×4 at 0.1469 0.5011 0.1562
S ×4 at 0.9935 0.0837 0.6898
S ×4 at 0.6727 0.9250 0.8572
S ×4 at 0.7289 0.2695 0.7418
S ×4 at 0.5263 0.2574 0.4300
S ×4 at 0.8467 0.0433 0.8512
S ×4 at 0.2984 0.5354 0.5060
Volume 24.5 Å³ per formula unit, formation energy 0.01 eV per formula unit

### S
Space group P2_1/c (No. 14), 56 atoms in the conventional cell
Cell: a = 15.011 Å, b = 5.942 Å, c = 20.864 Å, β = 133.99 °
S ×4 at 0.2937 0.9465 0.2843
S ×4 at 0.0376 0.2061 0.9269
S ×4 at 0.2517 0.8594 0.9188
S ×4 at 0.0597 0.8567 0.9483
S ×4 at 0.0907 0.7346 0.8068
S ×4 at 0.9676 0.7228 0.8282
S ×4 at 0.4688 0.8431 0.3966
S ×4 at 0.2734 0.8687 0.1785
S ×4 at 0.4448 0.4927 0.3899
S ×4 at 0.2452 0.5183 0.1669
S ×4 at 0.5323 0.3680 0.3569
S ×4 at 0.4034 0.3869 0.2123
S ×4 at 0.2126 0.3040 0.9878
S ×4 at 0.2305 0.2107 0.9022
Volume 23.9 Å³ per formula unit, formation energy 0.02 eV per formula unit